Crystal structures (calculated, ±3 kJ/mol per atom)

Co3O2F4
Space group C2/m (No. 12), 36 atoms in the conventional cell
Cell: a = 6.261 Å, b = 6.735 Å, c = 9.153 Å, β = 91.26 °
Co ×2 at 0.0000 0.0000 0.0000; neighbours 2 O at 1.84 Å, 4 F at 2.03 Å
Co ×4 at 0.0366 0.0000 0.6683; neighbours 1 O at 1.75 Å, 5 F at 1.97–2.02 Å
Co ×4 at 0.5007 0.0000 0.8444; neighbours 3 O at 1.86–1.99 Å, 3 F at 2.05–2.14 Å
Co ×2 at 0.5000 0.0000 0.5000; neighbours 2 O at 2.00 Å, 4 F at 2.06 Å
O ×4 at 0.7065 0.0000 0.9940; neighbours 3 Co at 1.84–1.99 Å
O ×4 at 0.6833 0.0000 0.3242; neighbours 3 Co at 1.75–2.00 Å
F ×8 at 0.5048 0.6963 0.8316; neighbours 3 Co at 2.01–2.05 Å
F ×4 at 0.5000 0.6930 0.5000; neighbours 3 Co at 2.02–2.07 Å
F ×4 at 0.7212 0.0000 0.6695; neighbours 3 Co at 1.97–2.14 Å
Volume 96.5 Å³ per formula unit, formation energy -1549 kJ/mol

CoO4F2
Space group P1 (No. 1), 28 atoms in the conventional cell
Cell: a = 2.949 Å, b = 9.764 Å, c = 14.818 Å, α = 83.04 °, β = 84.36 °, γ = 89.99 °
Co ×1 at 0.3268 0.2166 0.0876; neighbours 2 O at 1.59–2.53 Å, 4 F at 1.94 Å
Co ×1 at 0.9626 0.6120 0.8335; neighbours 2 O at 1.59–2.48 Å, 4 F at 1.94 Å
Co ×1 at 0.0942 0.2836 0.5600; neighbours 2 O at 1.58–2.52 Å, 4 F at 1.94 Å
Co ×1 at 0.6420 0.7354 0.4764; neighbours 1 O at 1.59 Å, 4 F at 1.94 Å
O ×1 at 0.7514 0.8727 0.2574; neighbours 1 O at 1.20 Å
O ×1 at 0.4616 0.2470 0.8164; neighbours 1 O at 1.21 Å
O ×1 at 0.0160 0.9224 0.7166; neighbours 1 O at 1.20 Å
O ×1 at 0.7345 0.4670 0.2744; neighbours 1 O at 1.21 Å
O ×1 at 0.3242 0.3783 0.0926; neighbours 1 Co at 1.59 Å
O ×1 at 0.3684 0.9124 0.0046; neighbours 1 O at 1.21 Å
O ×1 at 0.0540 0.3763 0.6411; neighbours 1 Co at 1.58 Å
O ×1 at 0.1983 0.2020 0.3490; neighbours 1 O at 1.21 Å
O ×1 at 0.1600 0.1458 0.4265; neighbours 1 O at 1.21 Å, 1 Co at 2.52 Å
O ×1 at 0.5974 0.6301 0.5672; neighbours 1 Co at 1.59 Å
O ×1 at 0.3329 0.9598 0.0764; neighbours 1 O at 1.21 Å, 1 Co at 2.53 Å
O ×1 at 0.9216 0.4916 0.9161; neighbours 1 Co at 1.59 Å
O ×1 at 0.7582 0.5757 0.2259; neighbours 1 O at 1.21 Å
O ×1 at 0.0260 0.8022 0.7057; neighbours 1 O at 1.20 Å, 1 Co at 2.48 Å
O ×1 at 0.4542 0.1228 0.8304; neighbours 1 O at 1.21 Å
O ×1 at 0.7126 0.9092 0.3325; neighbours 1 O at 1.20 Å
F ×1 at 0.7861 0.1609 0.1700; neighbours 2 Co at 1.95 Å
F ×1 at 0.4974 0.5518 0.7629; neighbours 2 Co at 1.94 Å
F ×1 at 0.5752 0.1612 0.5987; neighbours 2 Co at 1.94 Å
F ×1 at 0.1744 0.6647 0.4104; neighbours 2 Co at 1.94 Å
F ×1 at 0.8681 0.2035 0.0039; neighbours 2 Co at 1.94 Å
F ×1 at 0.4439 0.7217 0.8716; neighbours 2 Co at 1.94 Å
F ×1 at 0.6294 0.3683 0.4884; neighbours 2 Co at 1.94 Å
F ×1 at 0.1286 0.8532 0.5038; neighbours 2 Co at 1.94 Å
Volume 105.4 Å³ per formula unit, formation energy -471 kJ/mol

Co2O3F
Space group Cmcm (No. 63), 24 atoms in the conventional cell
Cell: a = 5.990 Å, b = 6.257 Å, c = 5.822 Å
Co ×4 at 0.5000 0.0000 0.0000; neighbours 4 O at 1.82–1.87 Å, 2 F at 2.00 Å
Co ×4 at 0.0000 0.9773 0.2500; neighbours 5 O at 1.81–1.87 Å, 1 F at 1.89 Å
O ×4 at 0.0000 0.3120 0.7500; neighbours 3 Co at 1.81–1.87 Å
O ×8 at 0.8044 0.0000 0.0000; neighbours 3 Co at 1.82–1.87 Å
F ×4 at 0.0000 0.2797 0.2500; neighbours 3 Co at 1.89–2.00 Å
Volume 54.5 Å³ per formula unit, formation energy -709 kJ/mol

Co6O7F5
Space group Pm (No. 6), 18 atoms in the conventional cell
Cell: a = 4.426 Å, b = 8.825 Å, c = 4.436 Å, β = 93.21 °
Co ×2 at 0.9835 0.1743 0.0085; neighbours 3 O at 1.85 Å, 3 F at 1.97–2.05 Å
Co ×1 at 0.0013 0.5000 0.0488; neighbours 3 O at 1.78–1.88 Å, 3 F at 1.98–2.10 Å
Co ×1 at 0.4891 0.0000 0.5056; neighbours 4 O at 1.88–1.90 Å, 2 F at 1.96–2.00 Å
Co ×2 at 0.5120 0.3270 0.4798; neighbours 4 O at 1.82–1.88 Å, 2 F at 1.95–1.98 Å
O ×2 at 0.7976 0.3315 0.2012; neighbours 3 Co at 1.82–1.88 Å
O ×2 at 0.3014 0.8332 0.3007; neighbours 3 Co at 1.85–1.90 Å
O ×1 at 0.3283 0.5000 0.3026; neighbours 3 Co at 1.78–1.88 Å
O ×2 at 0.6900 0.1652 0.6938; neighbours 3 Co at 1.85–1.88 Å
F ×1 at 0.7951 0.0000 0.2031; neighbours 3 Co at 1.96 Å
F ×1 at 0.7157 0.5000 0.6880; neighbours 3 Co at 1.98 Å
F ×1 at 0.1787 0.0000 0.8152; neighbours 3 Co at 1.98 Å
F ×2 at 0.2114 0.3378 0.7844; neighbours 3 Co at 1.95–2.10 Å
Volume 173.0 Å³ per formula unit, formation energy -2475 kJ/mol

* * *

Polymorphs of Li6Co2OF11 (±13 kJ/mol)

a) P1, 220.5 Å³ per formula unit, relative energy 190.5 kJ/mol; a = 4.810 Å, b = 5.701 Å, c = 8.637 Å, α = 89.9 °, β = 87.4 °, γ = 68.7 °
   Li: 4 to 5 F at 1.76–2.35 Å
   Co: 4 to 5 F at 1.84–1.98 Å
   O: 1 F at 1.46 Å
   F: 0 to 1 O at 1.46 Å, 1 to 4 Li at 1.76–2.35 Å, 0 to 1 Co at 1.84–1.98 Å
b) C2, 183.1 Å³ per formula unit, relative energy 0.0 kJ/mol; a = 9.317 Å, b = 4.982 Å, c = 8.331 Å, β = 108.7 °
   Li: 5 to 6 F at 1.79–2.29 Å, 0 to 1 O at 2.29 Å
   Co: 1 O at 1.78 Å, 5 F at 1.83–1.87 Å
   O: 2 Co at 1.78 Å, 2 Li at 2.29 Å
   F: 0 to 1 Co at 1.83–1.87 Å, 3 to 4 Li at 1.79–2.29 Å
c) P1, 192.8 Å³ per formula unit, relative energy 38.7 kJ/mol; a = 5.026 Å, b = 5.316 Å, c = 8.499 Å, α = 73.1 °, β = 88.9 °, γ = 63.5 °
   Li: 5 to 6 F at 1.79–2.32 Å, 0 to 1 O at 2.41–2.45 Å
   Co: 1 O at 1.64–2.16 Å, 5 F at 1.84–1.96 Å
   O: 2 Co at 1.64–2.16 Å, 2 Li at 2.41–2.45 Å
   F: 2 to 4 Li at 1.79–2.32 Å, 0 to 1 Co at 1.84–1.96 Å

* * *

Polymorphs of Li5Co7O3F13 (±18 kJ/mol)

1) P1, 299.4 Å³ per formula unit, relative energy 31.8 kJ/mol; a = 5.912 Å, b = 5.954 Å, c = 9.868 Å, α = 97.8 °, β = 91.1 °, γ = 119.1 °
   Li: 4 to 5 F at 1.80–2.37 Å, 0 to 1 O at 2.03–2.21 Å
   Co: 1 to 2 O at 1.87–2.07 Å, 2 to 5 F at 1.94–2.34 Å
   O: 3 to 4 Co at 1.87–2.07 Å, 0 to 2 Li at 2.03–2.21 Å
   F: 1 to 3 Li at 1.80–2.37 Å, 1 to 3 Co at 1.94–2.34 Å
2) P1, 304.3 Å³ per formula unit, relative energy 55.5 kJ/mol; a = 5.932 Å, b = 6.022 Å, c = 10.323 Å, α = 106.4 °, β = 90.4 °, γ = 119.1 °
   Li: 0 to 1 O at 1.88–1.93 Å, 3 to 6 F at 1.92–2.10 Å
   Co: 0 to 2 O at 1.93–1.96 Å, 4 to 6 F at 2.01–2.18 Å
   O: 1 Li at 1.88–1.93 Å, 3 Co at 1.93–1.96 Å
   F: 1 to 2 Li at 1.92–2.10 Å, 2 to 3 Co at 2.01–2.18 Å
3) P1, 303.3 Å³ per formula unit, relative energy 0.0 kJ/mol; a = 5.960 Å, b = 5.990 Å, c = 10.348 Å, α = 90.1 °, β = 106.4 °, γ = 119.7 °
   Li: 0 to 1 O at 1.90–1.94 Å, 3 to 6 F at 1.92–2.18 Å
   Co: 1 to 2 O at 1.87–2.01 Å, 2 to 5 F at 2.01–2.17 Å
   O: 3 to 4 Co at 1.87–2.01 Å, 0 to 1 Li at 1.90–1.94 Å
   F: 2 to 3 Co at 2.01–2.17 Å, 1 to 2 Li at 1.92–2.18 Å

* * *

Lowest-energy products of mixtures of solids, 0 K

5 CoF3 + 3 Nb → 5 Co + 3 NbF5   -1552 ± 40 kJ/mol
OsBr4 + 2 Cu → Os + 2 CuBr2   -189 ± 13 kJ/mol
IrF3 + 3 K → Ir + 3 KF   -1160 ± 13 kJ/mol
OsO2 + Cr2O3: no products of lower energy found

* * *

Polymorphs of Co4OF11 (±10 kJ/mol)

A) P1, 185.3 Å³ per formula unit, relative energy 2.9 kJ/mol
   Co: 0 to 1 O at 1.62–2.17 Å, 5 to 6 F at 1.83–1.99 Å
   O: 2 Co at 1.62–2.17 Å
   F: 2 Co at 1.83–1.99 Å

B) P1, 185.3 Å³ per formula unit, relative energy 0.0 kJ/mol
   Co: 0 to 1 O at 1.62–2.18 Å, 5 to 6 F at 1.81–2.00 Å
   O: 2 Co at 1.62–2.18 Å
   F: 2 Co at 1.81–2.00 Å

* * *

Lowest-energy products of mixtures of solids, 0 K

CoF3 + WF6: no products of lower energy found
2 EuBr3 + Pm -> 2 EuBr2 + PmBr2   −5.35 ± 0.18 eV
LaBr3 + TlBr: no products of lower energy found
HgCl2 + Ru: no products of lower energy found
GeBr4 + CrBr3: no products of lower energy found
BaTe + Tl: no products of lower energy found
RuO2 + Ac2O3: no products of lower energy found
PdSe2 + SiSe2: no products of lower energy found

* * *

Crystal structure (±0.03 eV per atom)

### MgCo6O7F5
Space group Pm (No. 6), 19 atoms in the conventional cell
Cell: a = 4.814 Å, b = 8.467 Å, c = 4.916 Å, β = 98.91 °
Mg ×1; neighbours 1 F at 1.84 Å, 5 O at 1.97–2.13 Å
Co ×2; neighbours 3 O at 1.90–2.02 Å, 3 F at 1.97–2.07 Å
Co ×1; neighbours 2 O at 1.98–1.99 Å, 4 F at 1.99–2.01 Å
Co ×1; neighbours 5 O at 1.86–1.94 Å
Co ×2; neighbours 4 O at 1.84–1.92 Å, 2 F at 2.20–2.42 Å
O ×1; neighbours 3 Co at 1.90–1.94 Å, 1 Mg at 1.97 Å
O ×2; neighbours 3 Co at 1.90–1.98 Å, 1 Mg at 2.13 Å
O ×1; neighbours 3 Co at 1.84–1.99 Å
O ×1; neighbours 3 Co at 1.85–1.98 Å
O ×2; neighbours 3 Co at 1.86–2.02 Å, 1 Mg at 2.05 Å
F ×2; neighbours 3 Co at 1.97–2.20 Å
F ×1; neighbours 1 Mg at 1.84 Å, 2 Co at 2.07 Å
F ×2; neighbours 3 Co at 1.97–2.42 Å
Volume 198.0 Å³ per formula unit, formation energy -30.53 eV per formula unit

* * *

Crystal structures (±3 kJ/mol per atom)

### Co3O4F2
Space group P1 (No. 1), 18 atoms in the conventional cell
Cell: a = 4.381 Å, b = 5.254 Å, c = 7.306 Å, α = 86.60 °, β = 87.41 °, γ = 86.72 °
Co ×1 at 0.5166 0.5078 0.0070; neighbours 5 O at 1.82–1.89 Å, 1 F at 1.99 Å
Co ×1 at 0.5151 0.1783 0.3374; neighbours 5 O at 1.81–1.88 Å, 1 F at 2.01 Å
Co ×1 at 0.4959 0.8328 0.6649; neighbours 4 O at 1.86–1.88 Å, 2 F at 1.98 Å
Co ×1 at 0.9906 0.3338 0.6585; neighbours 3 O at 1.81–1.92 Å, 3 F at 1.93–2.04 Å
Co ×1 at 0.9755 0.6515 0.3236; neighbours 4 O at 1.81–1.84 Å, 2 F at 1.92–1.98 Å
Co ×1 at 0.9978 0.9908 0.0060; neighbours 3 O at 1.81–1.91 Å, 3 F at 1.95–2.02 Å
O ×1 at 0.7935 0.3732 0.4276; neighbours 3 Co at 1.81–1.92 Å
O ×1 at 0.7990 0.6957 0.1044; neighbours 3 Co at 1.81–1.91 Å
O ×1 at 0.6973 0.5384 0.7676; neighbours 3 Co at 1.81–1.89 Å
O ×1 at 0.7012 0.2013 0.1036; neighbours 3 Co at 1.81–1.87 Å
O ×1 at 0.6969 0.8725 0.4355; neighbours 3 Co at 1.84–1.87 Å
O ×1 at 0.3085 0.1379 0.5673; neighbours 3 Co at 1.81–1.88 Å
O ×1 at 0.3002 0.4572 0.2295; neighbours 3 Co at 1.83–1.86 Å
O ×1 at 0.3074 0.7985 0.9010; neighbours 3 Co at 1.81–1.88 Å
F ×1 at 0.8076 0.0343 0.7693; neighbours 3 Co at 1.93–1.98 Å
F ×1 at 0.2049 0.9553 0.2450; neighbours 3 Co at 1.98–2.01 Å
F ×1 at 0.2068 0.3039 0.9016; neighbours 3 Co at 1.99–2.04 Å
F ×1 at 0.1852 0.6369 0.5501; neighbours 3 Co at 1.92–2.00 Å
Volume 83.7 Å³ per formula unit, formation energy -1153 kJ/mol

### Co4OF11
Space group P1 (No. 1), 16 atoms in the conventional cell
Cell: a = 4.876 Å, b = 5.312 Å, c = 7.173 Å, α = 85.89 °, β = 89.86 °, γ = 89.75 °
Co ×1 at 0.4853 0.5059 0.0056; neighbours 1 O at 1.62 Å, 5 F at 1.87–2.00 Å
Co ×1 at 0.9892 0.0172 0.9960; neighbours 5 F at 1.81–1.93 Å, 1 O at 2.18 Å
Co ×1 at 0.5006 0.4992 0.5023; neighbours 6 F at 1.89–1.92 Å
Co ×1 at 0.9999 0.0005 0.4989; neighbours 6 F at 1.87–1.92 Å
O ×1 at 0.2188 0.6692 0.0595; neighbours 2 Co at 1.62–2.18 Å
F ×1 at 0.3041 0.1718 0.0610; neighbours 2 Co at 1.82–2.00 Å
F ×1 at 0.8713 0.9976 0.2528; neighbours 2 Co at 1.88–1.92 Å
F ×1 at 0.3103 0.8056 0.4335; neighbours 2 Co at 1.90 Å
F ×1 at 0.6315 0.4928 0.2502; neighbours 2 Co at 1.89–1.92 Å
F ×1 at 0.1912 0.3097 0.4365; neighbours 2 Co at 1.90–1.92 Å
F ×1 at 0.8085 0.6916 0.5624; neighbours 2 Co at 1.89–1.92 Å
F ×1 at 0.3697 0.5040 0.7534; neighbours 2 Co at 1.90 Å
F ×1 at 0.6871 0.1910 0.5653; neighbours 2 Co at 1.90 Å
F ×1 at 0.1272 0.0061 0.7448; neighbours 2 Co at 1.87–1.93 Å
F ×1 at 0.7098 0.8128 0.9396; neighbours 2 Co at 1.81–2.00 Å
F ×1 at 0.7955 0.3249 0.9384; neighbours 2 Co at 1.87–1.90 Å
Volume 185.3 Å³ per formula unit, formation energy -2869 kJ/mol

### Co2O3F
Space group C2/m (No. 12), 48 atoms in the conventional cell
Cell: a = 8.451 Å, b = 6.061 Å, c = 8.367 Å, β = 92.84 °
Co ×4 at 0.1346 0.0000 0.6368; neighbours 4 O at 1.82–1.84 Å, 2 F at 1.97 Å
Co ×4 at 0.7528 0.0000 0.7384; neighbours 5 O at 1.83–1.88 Å, 1 F at 1.93 Å
Co ×2 at 0.5000 0.0000 0.5000; neighbours 4 O at 1.83–1.87 Å, 2 F at 1.85 Å
Co ×2 at 0.5000 0.5000 0.0000; neighbours 4 O at 1.83–1.87 Å, 2 F at 2.02 Å
Co ×4 at 0.3907 0.0000 0.8673; neighbours 5 O at 1.78–1.87 Å, 1 F at 1.93 Å
O ×8 at 0.2535 0.8054 0.7559; neighbours 3 Co at 1.82–1.87 Å
O ×4 at 0.4670 0.0000 0.2821; neighbours 3 Co at 1.78–1.86 Å
O ×4 at 0.7217 0.0000 0.5199; neighbours 3 Co at 1.83–1.87 Å
O ×4 at 0.9739 0.0000 0.7765; neighbours 3 Co at 1.84–1.88 Å
O ×4 at 0.5000 0.1975 0.0000; neighbours 3 Co at 1.83 Å
F ×4 at 0.5000 0.6951 0.5000; neighbours 3 Co at 1.85–1.97 Å
F ×4 at 0.2380 0.0000 0.0312; neighbours 3 Co at 1.93–2.02 Å
Volume 53.5 Å³ per formula unit, formation energy -711 kJ/mol